## Crystal structures (calculated, from a machine-learned potential, ±0.05 eV/atom)

Cu5Nd5O13
Space group P2 (No. 3), 23 atoms in the conventional cell
Cell: a = 8.348 Å, b = 3.827 Å, c = 8.366 Å, β = 90.34 °
Nd ×2 at 0.7280 0.5118 0.6448; neighbours 10 O at 2.42–2.93 Å
Nd ×2 at 0.8547 0.5085 0.2293; neighbours 10 O at 2.41–3.00 Å
Nd ×1 at 0.5000 0.3590 0.0000; neighbours 12 O at 2.37–3.22 Å
Cu ×2 at 0.1613 0.0011 0.0693; neighbours 5 O at 1.87–2.23 Å
Cu ×2 at 0.5733 0.0041 0.3420; neighbours 5 O at 1.89–2.22 Å
Cu ×1 at 0.0000 0.0071 0.5000; neighbours 6 O at 1.91–2.10 Å
O ×2 at 0.6135 0.0140 0.7864; neighbours 2 Cu at 1.89–2.23 Å, 4 Nd at 2.42–3.22 Å
O ×2 at 0.0311 0.0032 0.2510; neighbours 2 Cu at 1.87–2.10 Å, 4 Nd at 2.41–2.93 Å
O ×2 at 0.1755 0.5016 0.0698; neighbours 2 Cu at 1.92 Å, 4 Nd at 2.51–3.00 Å
O ×2 at 0.4257 0.5045 0.6678; neighbours 2 Cu at 1.91 Å, 4 Nd at 2.50–2.91 Å
O ×2 at 0.2379 0.0071 0.5324; neighbours 2 Cu at 1.89–2.00 Å, 4 Nd at 2.42–2.88 Å
O ×2 at 0.2940 0.0076 0.8873; neighbours 2 Cu at 1.89–2.22 Å, 4 Nd at 2.37–3.16 Å
O ×1 at 0.0000 0.5067 0.5000; neighbours 2 Cu at 1.91 Å, 4 Nd at 2.56–2.58 Å
Volume 267.3 Å³ per formula unit, formation energy -2.366 eV/atom

Li4Co2MnO7
Space group P1 (No. 1), 28 atoms in the conventional cell
Cell: a = 2.831 Å, b = 5.732 Å, c = 14.232 Å, α = 83.09 °, β = 84.33 °, γ = 88.98 °
Li ×1 at 0.9977 0.4985 0.0061; neighbours 6 O at 1.97–2.21 Å
Li ×1 at 0.5658 0.7826 0.8611; neighbours 6 O at 2.03–2.21 Å
Li ×1 at 0.1527 0.0732 0.7094; neighbours 6 O at 1.94–2.16 Å
Li ×1 at 0.4260 0.2147 0.1505; neighbours 6 O at 1.91–2.22 Å
Li ×1 at 0.8479 0.9386 0.2988; neighbours 6 O at 1.96–2.25 Å
Li ×1 at 0.2902 0.6567 0.4260; neighbours 6 O at 1.95–2.16 Å
Li ×1 at 0.7200 0.3388 0.5506; neighbours 6 O at 1.91–2.39 Å
Li ×1 at 0.2800 0.1298 0.4268; neighbours 6 O at 1.97–2.12 Å
Mn ×1 at 0.9990 0.0005 0.0019; neighbours 6 O at 1.89–2.11 Å
Mn ×1 at 0.1517 0.5714 0.7114; neighbours 6 O at 1.85–1.94 Å
Co ×1 at 0.5892 0.2889 0.8570; neighbours 6 O at 1.91–1.93 Å
Co ×1 at 0.7181 0.8614 0.5674; neighbours 6 O at 1.82–2.05 Å
Co ×1 at 0.8482 0.4270 0.2899; neighbours 6 O at 1.77–1.96 Å
Co ×1 at 0.4105 0.7118 0.1448; neighbours 6 O at 1.88–1.97 Å
O ×1 at 0.4526 0.7550 0.0049; neighbours 2 Mn at 1.89–2.10 Å, 1 Co at 1.97 Å, 3 Li at 1.97–2.11 Å
O ×1 at 0.0936 0.0617 0.8597; neighbours 2 Co at 1.92 Å, 1 Mn at 2.00 Å, 3 Li at 2.07–2.21 Å
O ×1 at 0.6535 0.3413 0.7195; neighbours 2 Mn at 1.92 Å, 1 Co at 1.93 Å, 3 Li at 2.08–2.39 Å
O ×1 at 0.9161 0.4872 0.1504; neighbours 3 Co at 1.91–1.96 Å, 3 Li at 2.04–2.11 Å
O ×1 at 0.3589 0.2093 0.2853; neighbours 2 Co at 1.89 Å, 4 Li at 1.91–2.12 Å
O ×1 at 0.7804 0.8874 0.4382; neighbours 1 Co at 1.82 Å, 5 Li at 1.95–1.98 Å
O ×1 at 0.2191 0.6192 0.5798; neighbours 1 Mn at 1.85 Å, 2 Co at 1.97 Å, 3 Li at 2.16–2.26 Å
O ×1 at 0.5476 0.2493 0.9927; neighbours 2 Mn at 1.90–2.11 Å, 1 Co at 1.91 Å, 3 Li at 1.97–2.22 Å
O ×1 at 0.0838 0.5177 0.8493; neighbours 2 Co at 1.92 Å, 1 Mn at 1.94 Å, 3 Li at 2.09–2.21 Å
O ×1 at 0.6448 0.7951 0.7128; neighbours 2 Mn at 1.91 Å, 1 Co at 2.05 Å, 3 Li at 2.09–2.16 Å
O ×1 at 0.9073 0.9432 0.1398; neighbours 2 Co at 1.93 Å, 1 Mn at 1.94 Å, 3 Li at 2.06–2.25 Å
O ×1 at 0.3462 0.6590 0.2782; neighbours 3 Co at 1.88–1.94 Å, 3 Li at 2.09–2.22 Å
O ×1 at 0.7897 0.4014 0.4153; neighbours 1 Co at 1.77 Å, 5 Li at 1.91–2.12 Å
O ×1 at 0.2094 0.0792 0.5723; neighbours 2 Co at 1.89 Å, 4 Li at 1.94–2.07 Å
Volume 114.1 Å³ per formula unit, formation energy -1.845 eV/atom

CoGa3
Space group P4_2/mnm (No. 136), 16 atoms in the conventional cell
Cell: a = 6.211 Å, c = 6.391 Å
Ga ×4 at 0.5000 0.0000 0.0000; neighbours 2 Co at 2.35 Å, 8 Ga at 2.83–2.87 Å
Ga ×8 at 0.6517 0.3483 0.7446; neighbours 3 Co at 2.36–2.46 Å, 5 Ga at 2.66–2.87 Å
Co ×4 at 0.8455 0.1545 0.0000; neighbours 8 Ga at 2.35–2.46 Å, 1 Co at 2.71 Å
Volume 61.6 Å³ per formula unit, formation energy -0.282 eV/atom

Mg2MnN3
Space group Cmc2_1 (No. 36), 24 atoms in the conventional cell
Cell: a = 10.147 Å, b = 5.993 Å, c = 4.471 Å
Mg ×8 at 0.3355 0.1663 0.4374; neighbours 5 N at 2.09–2.30 Å
Mn ×4 at 0.5000 0.6659 0.4653; neighbours 5 N at 1.77–2.62 Å
N ×8 at 0.3513 0.1833 0.9257; neighbours 1 Mn at 1.77 Å, 4 Mg at 2.10–2.30 Å
N ×4 at 0.5000 0.6296 0.8806; neighbours 3 Mn at 1.81–2.62 Å, 2 Mg at 2.09 Å
Volume 68.0 Å³ per formula unit, formation energy -0.529 eV/atom

Sr3CaS4
Space group Cmmm (No. 65), 16 atoms in the conventional cell
Cell: a = 8.371 Å, b = 11.834 Å, c = 4.185 Å
Sr ×4 at 0.2500 0.7500 0.0000; neighbours 6 S at 2.96 Å
Sr ×2 at 0.0000 0.0000 0.5000; neighbours 6 S at 3.01 Å
Ca ×2 at 0.5000 0.0000 0.5000; neighbours 6 S at 2.91 Å
S ×4 at 0.0000 0.2541 0.5000; neighbours 1 Ca at 2.91 Å, 5 Sr at 2.96–3.01 Å
S ×4 at 0.2581 0.0000 0.0000; neighbours 2 Ca at 2.91 Å, 4 Sr at 2.96–3.01 Å
Volume 207.3 Å³ per formula unit, formation energy -2.467 eV/atom

Ag3ZnP3O13
Space group P2_1/m (No. 11), 40 atoms in the conventional cell
Cell: a = 7.629 Å, b = 6.288 Å, c = 10.408 Å, β = 107.43 °
Zn ×2 at 0.7550 0.7500 0.3225; neighbours 6 O at 1.93–2.24 Å
Ag ×2 at 0.2230 0.2500 0.2204; neighbours 5 O at 1.98–2.46 Å
Ag ×2 at 0.7715 0.2500 0.1274; neighbours 5 O at 1.95–2.50 Å
Ag ×2 at 0.5000 0.5000 0.5000; neighbours 6 O at 1.97–2.55 Å
P ×2 at 0.2597 0.2500 0.9625; neighbours 4 O at 1.48–1.57 Å
P ×2 at 0.6996 0.2500 0.7999; neighbours 4 O at 1.52–1.54 Å
P ×2 at 0.1633 0.7500 0.5589; neighbours 4 O at 1.48–1.56 Å
O ×2 at 0.0850 0.7500 0.6801; neighbours 1 P at 1.55 Å, 1 Ag at 1.97 Å
O ×4 at 0.7646 0.5669 0.1443; neighbours 1 P at 1.57 Å, 1 Ag at 2.00 Å, 1 Zn at 2.20 Å
O ×2 at 0.6547 0.2500 0.9336; neighbours 1 P at 1.53 Å, 1 Ag at 1.95 Å
O ×4 at 0.2903 0.5515 0.5766; neighbours 1 P at 1.56 Å, 1 Ag at 2.02 Å, 1 Zn at 2.24 Å
O ×2 at 0.9055 0.7500 0.9764; neighbours 1 P at 1.57 Å, 1 Ag at 1.99 Å
O ×2 at 0.6466 0.7500 0.5830; neighbours 3 Ag at 1.97–1.99 Å
O ×2 at 0.4295 0.2500 0.0786; neighbours 1 P at 1.48 Å, 2 Ag at 2.46–2.50 Å
O ×4 at 0.8144 0.0613 0.7761; neighbours 1 P at 1.54 Å, 1 Ag at 1.98 Å
O ×2 at 0.0096 0.7500 0.4313; neighbours 1 P at 1.48 Å, 1 Zn at 1.93 Å
O ×2 at 0.4894 0.7500 0.3044; neighbours 1 P at 1.52 Å, 1 Zn at 1.98 Å, 2 Ag at 2.55 Å
Volume 238.2 Å³ per formula unit, formation energy -1.407 eV/atom

---

## Crystal structures (±0.03 eV/atom)

### NaCuSO4F
Space group C2/c (No. 15), 32 atoms in the conventional cell
Cell: a = 6.726 Å, b = 8.485 Å, c = 6.841 Å, β = 110.45 °
Na ×4 at 0.5000 0.1525 0.7500; neighbours 1 F at 2.18 Å, 8 O at 2.42–2.92 Å
Cu ×4 at 0.5000 0.5000 0.5000; neighbours 2 F at 1.88 Å, 4 O at 1.99–2.34 Å
S ×4 at 0.5000 0.8047 0.7500; neighbours 4 O at 1.46–1.49 Å
O ×8 at 0.6127 0.7022 0.6449; neighbours 1 S at 1.49 Å, 1 Cu at 1.99 Å, 2 Na at 2.48–2.82 Å
O ×8 at 0.3479 0.9043 0.5940; neighbours 1 S at 1.46 Å, 1 Cu at 2.34 Å, 2 Na at 2.42–2.92 Å
F ×4 at 0.5000 0.4091 0.7500; neighbours 2 Cu at 1.88 Å, 1 Na at 2.18 Å
Volume 91.5 Å³ per formula unit, formation energy -1.794 eV/atom

### Hg2N2SCl4O3
Space group P-1 (No. 2), 24 atoms in the conventional cell
Cell: a = 5.744 Å, b = 7.894 Å, c = 12.523 Å, α = 77.14 °, β = 84.53 °, γ = 79.51 °
Hg ×2 at 0.6701 0.8617 0.6298; neighbours 4 Cl at 2.28–3.15 Å
Hg ×2 at 0.8099 0.3530 0.1320; neighbours 3 Cl at 2.29–3.17 Å
S ×2 at 0.2173 0.1289 0.8731; neighbours 3 O at 1.41 Å
N ×2 at 0.7126 0.3006 0.6359; neighbours 1 N at 1.10 Å
N ×2 at 0.2679 0.5711 0.3478; neighbours 1 N at 1.10 Å
Cl ×2 at 0.7504 0.8543 0.4489; neighbours 2 Hg at 2.28–3.05 Å
Cl ×2 at 0.8061 0.3194 0.3182; neighbours 2 Hg at 2.29–3.15 Å
Cl ×2 at 0.6230 0.8563 0.8145; neighbours 2 Hg at 2.29–3.17 Å
Cl ×2 at 0.7966 0.3896 0.9458; neighbours 1 Hg at 2.29 Å
O ×2 at 0.0769 0.0692 0.8064; neighbours 1 S at 1.42 Å
O ×2 at 0.6720 0.7233 0.1725; neighbours 1 S at 1.41 Å
O ×2 at 0.2446 0.0410 0.9837; neighbours 1 S at 1.41 Å
Volume 271.7 Å³ per formula unit, formation energy -0.776 eV/atom